# Crystal structures (computed, ±1.5 kcal/mol per atom)

### MgAc2Ga
Space group Fm-3m (No. 225), 16 atoms in the conventional cell
Cell: a = 7.928 Å
Ac ×8 at 0.2500 0.7500 0.7500; neighbours 4 Mg at 3.43 Å, 4 Ga at 3.43 Å, 6 Ac at 3.96 Å
Mg ×4 at 0.0000 0.0000 0.5000; neighbours 8 Ac at 3.43 Å
Ga ×4 at 0.0000 0.5000 0.5000; neighbours 8 Ac at 3.43 Å
Volume 124.6 Å³ per formula unit, formation energy -26 kcal/mol
Same arrangement of atoms: MgAc2Pb, Lu2OsZn, La2AgSn, Eu2PtAu

---

### CaC2O4
Space group Pmna (No. 53), 28 atoms in the conventional cell
Cell: a = 7.348 Å, b = 6.178 Å, c = 9.538 Å
Ca ×4 at 0.0000 0.9096 0.6798; neighbours 7 O at 2.32–2.44 Å
C ×4 at 0.3942 0.0000 0.5000; neighbours 2 O at 1.25 Å, 1 C at 1.56 Å
C ×4 at 0.0000 0.4332 0.5692; neighbours 2 O at 1.24–1.26 Å, 1 C at 1.56 Å
O ×8 at 0.6816 0.0499 0.3870; neighbours 1 C at 1.25 Å, 2 Ca at 2.40–2.44 Å
O ×4 at 0.0000 0.2306 0.5536; neighbours 1 C at 1.26 Å, 2 Ca at 2.32–2.39 Å
O ×4 at 0.0000 0.5327 0.6822; neighbours 1 C at 1.24 Å, 1 Ca at 2.33 Å
Volume 108.2 Å³ per formula unit, formation energy -329 kcal/mol

---

### NaTaNi
Space group F-43m (No. 216), 12 atoms in the conventional cell
Cell: a = 6.085 Å
Na ×4 at 0.0000 0.0000 0.5000; neighbours 4 Ta at 2.63 Å, 6 Ni at 3.04 Å
Ta ×4 at 0.2500 0.2500 0.2500; neighbours 4 Ni at 2.63 Å, 4 Na at 2.63 Å
Ni ×4 at 0.0000 0.0000 0.0000; neighbours 4 Ta at 2.63 Å, 6 Na at 3.04 Å
Volume 56.3 Å³ per formula unit, formation energy 104 kcal/mol
Same arrangement of atoms: TiPdSi, MgAuSn, MoFeNi, MnRhSb

---

### EuBO3
Space group P-1 (No. 2), 20 atoms in the conventional cell
Cell: a = 6.203 Å, b = 6.435 Å, c = 6.446 Å, α = 93.13 °, β = 107.78 °, γ = 107.36 °
Eu ×2 at 0.5599 0.7808 0.1871; neighbours 8 O at 2.26–2.59 Å
Eu ×2 at 0.9455 0.6581 0.7309; neighbours 9 O at 2.26–3.25 Å
B ×2 at 0.5123 0.7305 0.7240; neighbours 3 O at 1.35–1.40 Å
B ×2 at 0.0213 0.7847 0.2411; neighbours 3 O at 1.35–1.39 Å
O ×2 at 0.6209 0.1643 0.2025; neighbours 1 B at 1.38 Å, 3 Eu at 2.37–2.51 Å
O ×2 at 0.9638 0.9719 0.2267; neighbours 1 B at 1.35 Å, 2 Eu at 2.26–2.36 Å
O ×2 at 0.3732 0.3850 0.1274; neighbours 1 B at 1.40 Å, 3 Eu at 2.37–2.44 Å
O ×2 at 0.0897 0.3660 0.6447; neighbours 1 B at 1.39 Å, 3 Eu at 2.36–2.59 Å
O ×2 at 0.4460 0.2609 0.4693; neighbours 1 B at 1.35 Å, 3 Eu at 2.26–3.25 Å
O ×2 at 0.8489 0.2842 0.8705; neighbours 1 B at 1.38 Å, 3 Eu at 2.35–2.58 Å
Volume 57.7 Å³ per formula unit, formation energy -371 kcal/mol


# Crystal structure (±0.03 eV/atom)

### Li4Fe3O2F6
Space group P-1 (No. 2), 15 atoms in the conventional cell
Cell: a = 5.152 Å, b = 5.264 Å, c = 6.018 Å, α = 70.69 °, β = 86.48 °, γ = 79.08 °
Li ×2 at 0.7349 0.4775 0.6278; neighbours 4 F at 1.95–2.07 Å, 2 O at 2.16–2.23 Å
Li ×2 at 0.2143 0.4782 0.8472; neighbours 4 F at 1.92–2.02 Å, 1 O at 2.04 Å
Fe ×1 at 0.0000 0.0000 0.5000; neighbours 2 O at 1.96 Å, 4 F at 2.18–2.25 Å
Fe ×2 at 0.4911 0.9762 0.7419; neighbours 2 O at 1.97–2.14 Å, 4 F at 2.05–2.18 Å
O ×2 at 0.3507 0.7695 0.5719; neighbours 3 Fe at 1.96–2.14 Å, 3 Li at 2.04–2.23 Å
F ×2 at 0.8548 0.6930 0.8173; neighbours 3 Li at 1.96–2.04 Å, 2 Fe at 2.13–2.25 Å
F ×2 at 0.1221 0.2710 0.6644; neighbours 3 Li at 1.92–2.07 Å, 2 Fe at 2.18 Å
F ×2 at 0.4236 0.7599 0.0982; neighbours 2 Li at 1.95–2.02 Å, 2 Fe at 2.05–2.11 Å
Volume 151.2 Å³ per formula unit, formation energy -2.481 eV/atom